Mixtures of solids and their lowest-energy products at 0 K (calculated, from a machine-learned potential)

3 MnI2 + 2 Ce ⟶ 3 Mn + 2 CeI3   -127 ± 5 kcal/mol
NdI3 + PtI4: no products of lower energy found
SnF4 + 2 NaF ⟶ Na2SnF6   -36 ± 1.5 kcal/mol
USe3 + In2Se3: no products of lower energy found
GdBr3 + Th: no products of lower energy found
3 SiBr4 + 10 Rh ⟶ 4 RhBr3 + 3 Rh2Si   -18 ± 11 kcal/mol
SnS + Re: no products of lower energy found
Lu2Se3 + SnSe2: no products of lower energy found
Ge3N4 + NdN: no products of lower energy found
5 Sb2O5 + 10 V ⟶ 6 Sb + 3 V2O3 + 4 VSbO4   -833 ± 18 kcal/mol

* * *

MnI2 + 2 Li ⟶ Mn + 2 LiI   -284 ± 10 kJ/mol
3 PbI2 + 2 Y ⟶ 3 Pb + 2 YI3   -738 ± 20 kJ/mol
RuF4 + Au: no products of lower energy found
LiF + CaF2: no products of lower energy found

* * *

3 MnI2 + 2 Nd ⟶ 3 Mn + 2 NdI3
Formation energies (eV): MnI2 -2.70; Nd 0.00; Mn 0.00; NdI3 -6.16.
ΔE = 3×(0.00) + 2×(-6.16) − 3×(-2.70) − 2×(0.00) = -4.22 ± 0.2 eV

HfI4 + Ni: no products of lower energy found

* * *

MnI2 + Pb: no products of lower energy found
3 Ag2O + BaO → Ag6BaO4   -0.71 ± 0.18 eV
SiF4 + 2 KF → K2SiF6   -2.08 ± 0.07 eV
4 ZnS + 2 Al → 3 Zn + ZnAl2S4   -0.63 ± 0.3 eV
MgO + Pr2O3: no products of lower energy found
CuBr2 + BBr3: no products of lower energy found

* * *

MnI2 + 3 Be ⟶ BeI2 + Be2Mn   -0.18 ± 0.12 eV
RuSe2 + Pm2Se3: no products of lower energy found

* * *

Relaxed crystal structures (±0.03 eV/atom)

### MoI2
Space group Cmce (No. 64), 72 atoms in the conventional cell
Cell: a = 15.691 Å, b = 12.503 Å, c = 12.510 Å
Mo ×8 at 0.0000 0.3634 0.0648; neighbours 4 Mo at 2.67 Å, 5 I at 2.77–2.88 Å
Mo ×8 at 0.0000 0.4350 0.8636; neighbours 4 Mo at 2.67 Å, 5 I at 2.77–2.88 Å
Mo ×8 at 0.8799 0.5000 0.0000; neighbours 4 Mo at 2.67 Å, 5 I at 2.77–2.80 Å
I ×16 at 0.8752 0.2911 0.9256; neighbours 3 Mo at 2.77 Å
I ×16 at 0.8756 0.4254 0.2088; neighbours 3 Mo at 2.77 Å
I ×8 at 0.0000 0.3509 0.6492; neighbours 2 Mo at 2.88 Å
I ×8 at 0.7013 0.5000 0.0000; neighbours 1 Mo at 2.80 Å
Volume 102.3 Å³ per formula unit, formation energy -0.412 eV/atom

### GaAsO4
Space group C2 (No. 5), 108 atoms in the conventional cell
Cell: a = 16.585 Å, b = 8.134 Å, c = 8.736 Å, β = 121.70 °
Ga ×4 at 0.3209 0.0161 0.0740; neighbours 6 O at 1.89–2.07 Å
Ga ×4 at 0.4931 0.4709 0.2444; neighbours 6 O at 1.87–2.11 Å
Ga ×4 at 0.3164 0.0117 0.5622; neighbours 6 O at 1.89–2.12 Å
Ga ×2 at 0.0000 0.6394 0.5000; neighbours 6 O at 1.90–1.98 Å
Ga ×4 at 0.3519 0.6845 0.8484; neighbours 6 O at 1.89–2.05 Å
As ×4 at 0.1560 0.1766 0.6527; neighbours 6 O at 1.80–1.87 Å, 2 As at 2.84 Å
As ×4 at 0.3348 0.3377 0.8253; neighbours 6 O at 1.75–1.86 Å, 2 As at 2.84 Å
As ×4 at 0.4941 0.8334 0.2463; neighbours 6 O at 1.75–1.88 Å
As ×4 at 0.1688 0.8272 0.6727; neighbours 6 O at 1.77–1.89 Å, 1 As at 2.85 Å
As ×2 at 0.0000 0.6375 0.0000; neighbours 6 O at 1.81–1.89 Å, 2 As at 2.85 Å
O ×4 at 0.0628 0.8170 0.6801; neighbours 1 As at 1.79 Å, 2 Ga at 1.87–1.98 Å
O ×4 at 0.2108 0.0103 0.8257; neighbours 2 As at 1.87 Å, 1 Ga at 1.97 Å
O ×4 at 0.1128 0.0015 0.5052; neighbours 2 As at 1.80–1.89 Å, 1 Ga at 2.11 Å
O ×4 at 0.4436 0.6709 0.3184; neighbours 2 As at 1.80–1.84 Å, 1 Ga at 2.07 Å
O ×4 at 0.2673 0.1832 0.6493; neighbours 2 As at 1.84–1.86 Å, 1 Ga at 1.96 Å
O ×4 at 0.3900 0.1677 0.9920; neighbours 2 As at 1.81–1.86 Å, 1 Ga at 2.05 Å
O ×4 at 0.0567 0.8053 0.1756; neighbours 2 As at 1.82–1.89 Å, 1 Ga at 1.99 Å
O ×4 at 0.2247 0.3288 0.8280; neighbours 2 As at 1.83 Å, 1 Ga at 2.07 Å
O ×4 at 0.1066 0.3354 0.4742; neighbours 2 As at 1.85–1.88 Å, 1 Ga at 2.05 Å
O ×4 at 0.2061 0.9997 0.3295; neighbours 1 As at 1.75 Å, 2 Ga at 1.89–2.01 Å
O ×4 at 0.3869 0.4872 0.9965; neighbours 1 As at 1.76 Å, 2 Ga at 1.95 Å
O ×4 at 0.0580 0.4884 0.6945; neighbours 1 As at 1.75 Å, 2 Ga at 1.90–1.98 Å
O ×4 at 0.1174 0.6729 0.5020; neighbours 1 As at 1.79 Å, 2 Ga at 1.96–1.97 Å
O ×4 at 0.4583 0.6677 0.8128; neighbours 1 As at 1.77 Å, 2 Ga at 1.95–1.97 Å
O ×4 at 0.2706 0.1845 0.1488; neighbours 1 As at 1.77 Å, 2 Ga at 1.89–2.05 Å
O ×4 at 0.2255 0.3404 0.3365; neighbours 1 As at 1.80 Å, 2 Ga at 1.92–1.96 Å
O ×4 at 0.1091 0.3450 0.9689; neighbours 1 As at 1.76 Å, 2 Ga at 1.89–1.97 Å
O ×4 at 0.0549 0.4907 0.1864; neighbours 2 As at 1.83–1.87 Å, 1 Ga at 2.12 Å
Volume 55.7 Å³ per formula unit, formation energy -1.792 eV/atom

### MgB3O13
Space group P1 (No. 1), 68 atoms in the conventional cell
Cell: a = 6.792 Å, b = 7.471 Å, c = 17.765 Å, α = 90.40 °, β = 94.96 °, γ = 92.34 °
Mg: neighbours 6 O at 1.86–2.53 Å
B: neighbours 3 O at 1.30–1.42 Å
O: neighbours 0 to 2 O at 1.19–1.29 Å, 0 to 1 Mg at 1.86–2.53 Å, 0 to 2 B at 1.30–1.42 Å
Volume 224.3 Å³ per formula unit, formation energy -1.316 eV/atom

### Pb3P2O8
Space group C2/c (No. 15), 52 atoms in the conventional cell
Cell: a = 10.873 Å, b = 8.747 Å, c = 8.828 Å, β = 113.26 °
P ×8 at 0.2852 0.7981 0.2995; neighbours 4 O at 1.53–1.55 Å
Pb ×4 at 0.5000 0.0881 0.2500; neighbours 6 O at 2.39–2.77 Å
Pb ×8 at 0.1461 0.9533 0.9392; neighbours 7 O at 2.34–2.98 Å
O ×8 at 0.3397 0.9185 0.4386; neighbours 1 P at 1.55 Å, 2 Pb at 2.39–2.61 Å
O ×8 at 0.6742 0.8425 0.3444; neighbours 1 P at 1.55 Å, 3 Pb at 2.34–2.77 Å
O ×8 at 0.8404 0.1383 0.3567; neighbours 1 P at 1.53 Å, 2 Pb at 2.38–2.79 Å
O ×8 at 0.3693 0.3027 0.2660; neighbours 1 P at 1.55 Å, 3 Pb at 2.39–2.98 Å
Volume 192.8 Å³ per formula unit, formation energy -2.057 eV/atom

* * *

Crystal structures of KMoIO6 (±1.4 kcal/mol)

1) Pbca, 136.8 Å³ per formula unit, energy above the lowest 0.8 kcal/mol
   K: 8 O at 2.62–3.04 Å
   Mo: 6 O at 1.71–2.23 Å
   I: 3 O at 1.78–1.84 Å
   O: 0 to 1 I at 1.78–1.84 Å, 0 to 2 Mo at 1.71–2.23 Å, 0 to 3 K at 2.62–3.04 Å

2) P2_1/c, 136.8 Å³ per formula unit, energy above the lowest 0.0 kcal/mol
   K: 9 O at 2.73–3.20 Å
   Mo: 6 O at 1.71–2.22 Å
   I: 3 O at 1.77–1.85 Å
   O: 0 to 1 I at 1.77–1.85 Å, 0 to 2 Mo at 1.71–2.22 Å, 1 to 2 K at 2.73–3.20 Å

* * *

Median bond lengths in relaxed crystals

Mo(III)–I: neighbours 6; average length, median 2.78 Å; average length, middle 80% 2.77–2.79 Å; crystals 12; example Cs2NaMoI6.

* * *

Relaxed crystal structures (±0.03 eV/atom)

NiN2I2
Space group P-1 (No. 2), 5 atoms in the conventional cell
Cell: a = 3.962 Å, b = 4.674 Å, c = 5.955 Å, α = 76.58 °, β = 87.71 °, γ = 84.08 °
Ni ×1; neighbours 2 N at 1.76 Å, 2 I at 2.55 Å
I ×2; neighbours 1 N at 1.98 Å, 1 Ni at 2.55 Å
N ×2; neighbours 1 Ni at 1.76 Å, 1 I at 1.98 Å
Volume 106.7 Å³ per formula unit, formation energy 1.168 eV/atom

N2IO6
Space group P-1 (No. 2), 9 atoms in the conventional cell
Cell: a = 4.917 Å, b = 5.663 Å, c = 5.687 Å, α = 66.60 °, β = 76.45 °, γ = 65.52 °
I ×1; neighbours 2 O at 2.10 Å
N ×2; neighbours 3 O at 1.21–1.38 Å
O ×2; neighbours 1 N at 1.21 Å
O ×2; neighbours 1 N at 1.38 Å, 1 I at 2.10 Å
O ×2; neighbours 1 N at 1.21 Å
Volume 131.8 Å³ per formula unit, formation energy -0.027 eV/atom

NIO4
Space group P-1 (No. 2), 12 atoms in the conventional cell
Cell: a = 4.591 Å, b = 6.431 Å, c = 7.433 Å, α = 104.29 °, β = 104.82 °, γ = 110.87 °
I ×2; neighbours 4 O at 1.78–2.18 Å, 1 I at 3.16 Å
N ×2; neighbours 2 O at 1.19–1.36 Å
O ×2; neighbours 2 I at 1.84–2.18 Å
O ×2; neighbours 1 N at 1.19 Å
O ×2; neighbours 1 N at 1.36 Å, 1 I at 2.06 Å
O ×2; neighbours 1 I at 1.78 Å
Volume 91.9 Å³ per formula unit, formation energy -0.044 eV/atom

NIO3
Space group Cc (No. 9), 20 atoms in the conventional cell
Cell: a = 5.667 Å, b = 6.733 Å, c = 8.589 Å, β = 102.90 °
I ×4; neighbours 2 O at 1.84 Å
N ×4; neighbours 1 O at 1.11 Å
O ×4; neighbours 1 I at 1.84 Å
O ×4; neighbours 1 N at 1.11 Å
O ×4; neighbours 1 I at 1.84 Å
Volume 79.9 Å³ per formula unit, formation energy 0.122 eV/atom

PtN2I5O2
Space group P2_1 (No. 4), 40 atoms in the conventional cell
Cell: a = 9.307 Å, b = 12.672 Å, c = 10.139 Å, β = 109.65 °
Pt ×2; neighbours 4 I at 2.57–2.62 Å
Pt ×2; neighbours 6 I at 2.66–2.68 Å
I ×2; neighbours 1 Pt at 2.57 Å
I ×2; neighbours 1 Pt at 2.67 Å
I ×2; neighbours 1 Pt at 2.57 Å
I ×2; neighbours 1 Pt at 2.67 Å
I ×2; neighbours 1 Pt at 2.61 Å
I ×2; neighbours 1 Pt at 2.68 Å
I ×2; neighbours 1 Pt at 2.62 Å
I ×2; neighbours 1 Pt at 2.66 Å
I ×2; neighbours 1 Pt at 2.66 Å
I ×2; neighbours 1 Pt at 2.66 Å
N ×2; neighbours 1 O at 1.11 Å
N ×2; neighbours 1 O at 1.12 Å
N ×2; neighbours 1 O at 1.11 Å
N ×2; neighbours 1 O at 1.11 Å
O ×2; neighbours 1 N at 1.11 Å
O ×2; neighbours 1 N at 1.12 Å
O ×2; neighbours 1 N at 1.11 Å
O ×2; neighbours 1 N at 1.11 Å
Volume 281.5 Å³ per formula unit, formation energy 0.125 eV/atom

NTeIO10
Space group P1 (No. 1), 26 atoms in the conventional cell
Cell: a = 5.447 Å, b = 6.166 Å, c = 13.501 Å, α = 82.07 °, β = 85.06 °, γ = 67.43 °
Te ×1; neighbours 5 O at 1.80–2.04 Å, 1 I at 3.08 Å
Te ×1; neighbours 5 O at 1.80–2.04 Å, 1 I at 3.08 Å
I ×1; neighbours 4 O at 1.76–2.15 Å, 1 Te at 3.08 Å
I ×1; neighbours 4 O at 1.76–2.16 Å, 1 Te at 3.08 Å
N ×1; neighbours 1 O at 1.09 Å
N ×1; neighbours 1 O at 1.09 Å
O ×1; neighbours 1 I at 1.89 Å, 1 Te at 2.04 Å
O ×1; neighbours 1 I at 1.89 Å, 1 Te at 2.04 Å
O ×1; neighbours 1 O at 1.21 Å
O ×1; neighbours 1 O at 1.21 Å
O ×1; neighbours 1 Te at 1.80 Å
O ×1; neighbours 1 Te at 1.80 Å
O ×1; neighbours 1 O at 1.21 Å
O ×1; neighbours 1 O at 1.21 Å
O ×1; neighbours 1 Te at 1.87 Å, 1 I at 2.16 Å
O ×1; neighbours 1 Te at 1.87 Å, 1 I at 2.15 Å
O ×1; neighbours 1 Te at 1.84 Å
O ×1; neighbours 1 Te at 1.84 Å
O ×1; neighbours 1 N at 1.09 Å
O ×1; neighbours 1 N at 1.09 Å
O ×1; neighbours 1 I at 1.76 Å
O ×1; neighbours 1 I at 1.76 Å
O ×1; neighbours 1 Te at 1.92 Å, 1 I at 1.94 Å
O ×1; neighbours 1 Te at 1.92 Å, 1 I at 1.94 Å
O ×1; neighbours 1 O at 1.21 Å
O ×1; neighbours 1 O at 1.21 Å
Volume 207.2 Å³ per formula unit, formation energy -0.252 eV/atom

* * *

Crystal structures of NIO4 (±4 kJ/mol)

1) P-1, 100.6 Å³ per formula unit, energy above the lowest 10.5 kJ/mol; a = 4.415 Å, b = 6.899 Å, c = 7.011 Å, α = 80.1 °, β = 84.8 °, γ = 73.2 °
   I (0.255, 0.449, 0.256): 2 O at 1.82–2.01 Å
   N (0.276, 0.873, 0.218): 3 O at 1.20–1.41 Å
   O (0.704, 0.987, 0.707): 1 N at 1.21 Å
   O (0.770, 0.290, 0.643): 1 N at 1.41 Å, 1 I at 2.01 Å
   O (0.712, 0.143, 0.950): 1 N at 1.20 Å
   O (0.163, 0.501, 0.787): 1 I at 1.82 Å
2) P-1, 91.9 Å³ per formula unit, energy above the lowest 0.0 kJ/mol; a = 4.591 Å, b = 6.431 Å, c = 7.433 Å, α = 104.3 °, β = 104.8 °, γ = 110.9 °
   I (0.553, 0.225, 0.439): 4 O at 1.78–2.18 Å, 1 I at 3.16 Å
   N (0.457, 0.691, 0.934): 2 O at 1.19–1.36 Å
   O (0.345, 0.895, 0.313): 2 I at 1.84–2.18 Å
   O (0.165, 0.607, 0.837): 1 N at 1.19 Å
   O (0.666, 0.790, 0.847): 1 N at 1.36 Å, 1 I at 2.06 Å
   O (0.760, 0.709, 0.496): 1 I at 1.78 Å